CsMCdTe3, M = Sm, Gd, Tb, Dy, Ho and Tm, space group Cmcm (No. 63) (computed, ±0.03 eV/atom)

- CsSmCdTe3: a 4.518 Å, b 16.604 Å, c 11.809 Å, volume per formula unit 221.5 Å³, energy of formation -1.296 eV/atom
- CsGdCdTe3: a 4.484 Å, b 16.647 Å, c 11.743 Å, volume per formula unit 219.2 Å³, energy of formation -1.280 eV/atom
- CsTbCdTe3: a 4.474 Å, b 16.645 Å, c 11.703 Å, volume per formula unit 217.9 Å³, energy of formation -1.288 eV/atom
- CsDyCdTe3: a 4.468 Å, b 16.632 Å, c 11.685 Å, volume per formula unit 217.1 Å³, energy of formation -1.298 eV/atom
- CsHoCdTe3: a 4.456 Å, b 16.636 Å, c 11.655 Å, volume per formula unit 216.0 Å³, energy of formation -1.294 eV/atom
- CsTmCdTe3: a 4.434 Å, b 16.633 Å, c 11.614 Å, volume per formula unit 214.2 Å³, energy of formation -1.280 eV/atom

CsLSiS4, L = Gd, Tb, Dy, Ho, Er and Tm, space group P2_12_12_1 (No. 19) (±0.03 eV per atom)

CsGdSiS4: a 6.356 Å; b 6.656 Å; c 17.500 Å; volume per formula unit 185.1 Å³; L–S distance 2.79 Å; energy of formation -11.80 eV per formula unit. CsTbSiS4: a 6.333 Å; b 6.647 Å; c 17.488 Å; volume per formula unit 184.0 Å³; L–S distance 2.77 Å; energy of formation -11.84 eV per formula unit. CsDySiS4: a 6.330 Å; b 6.642 Å; c 17.457 Å; volume per formula unit 183.5 Å³; L–S distance 2.76 Å; energy of formation -11.91 eV per formula unit. CsHoSiS4: a 6.314 Å; b 6.629 Å; c 17.446 Å; volume per formula unit 182.5 Å³; L–S distance 2.75 Å; energy of formation -11.90 eV per formula unit. CsErSiS4: a 6.296 Å; b 6.623 Å; c 17.435 Å; volume per formula unit 181.8 Å³; L–S distance 2.74 Å; energy of formation -11.90 eV per formula unit. CsTmSiS4: a 6.283 Å; b 6.612 Å; c 17.434 Å; volume per formula unit 181.1 Å³; L–S distance 2.72 Å; energy of formation -11.79 eV per formula unit.

CsEMo2O8, E = La, Nd, Sm, Eu, Gd, Tb, Ho, Er, Tm and Lu, space group C2/c (No. 15) (±0.7 kcal/mol per atom)

compound: CsLaMo2O8, CsNdMo2O8, CsSmMo2O8, CsEuMo2O8, CsGdMo2O8, CsTbMo2O8, CsHoMo2O8, CsErMo2O8, CsTmMo2O8, CsLuMo2O8
a (Å): 10.891, 10.757, 10.713, 10.699, 10.674, 10.654, 10.639, 10.629, 10.622, 10.609
b (Å): 10.773, 10.640, 10.582, 10.568, 10.533, 10.502, 10.434, 10.406, 10.385, 10.344
c (Å): 7.852, 7.768, 7.732, 7.725, 7.706, 7.685, 7.660, 7.647, 7.634, 7.617
β (°): 130.8, 130.6, 130.6, 130.6, 130.6, 130.6, 130.5, 130.5, 130.5, 130.6
volume per formula unit (Å³): 174.4, 168.7, 166.5, 165.8, 164.5, 163.3, 161.6, 160.8, 160.0, 158.8
formation energy (kcal/mol): -710, -706, -705, -683, -705, -706, -707, -707, -705, -702

XGdS2, X = K, Rb and Cs, space group R-3m (No. 166)

compound  a (Å)  c (Å)   volume per formula unit (Å³)  X–S distance (Å)  formation energy from the elements (kcal/mol)
KGdS2     4.052  21.810  103.4                         3.17              -198
RbGdS2    4.074  22.756  109.0                         3.29              -196
CsGdS2    4.092  23.944  115.8                         3.45              -196